Crystal structures (calculated, machine-learned potential, ±3 kJ/mol per atom)

### BiF3
Space group Cm (No. 8), 8 atoms in the conventional cell
Cell: a = 6.205 Å, b = 6.098 Å, c = 3.903 Å, β = 128.57 °
Bi ×2 at 0.6806 0.5000 0.1839
F ×4 at 0.9587 0.7679 0.4572
F ×2 at 0.9033 0.5000 0.9016
Volume 57.7 Å³ per formula unit, formation energy -900 kJ/mol

### BiF5
Space group P2_1/c (No. 14), 24 atoms in the conventional cell
Cell: a = 5.017 Å, b = 9.685 Å, c = 8.380 Å, β = 113.36 °
Bi ×4 at 0.9831 0.7564 0.6040
F ×4 at 0.6250 0.8596 0.5443
F ×4 at 0.7640 0.5887 0.5162
F ×4 at 0.8060 0.4285 0.8200
F ×4 at 0.6530 0.1561 0.8203
F ×4 at 0.9887 0.7198 0.8546
Volume 93.5 Å³ per formula unit, formation energy -996 kJ/mol

### BiF3
Space group P6_3/mmc (No. 194), 8 atoms in the conventional cell
Cell: a = 4.046 Å, c = 7.085 Å
Bi ×2 at 0.3333 0.6667 0.2500
F ×2 at 0.0000 0.0000 0.7500
F ×4 at 0.6667 0.3333 0.0778
Volume 50.2 Å³ per formula unit, formation energy -896 kJ/mol


Crystal structure

BiF5
Space group C2/c (No. 15), 24 atoms in the conventional cell
Cell: a = 9.752 Å, b = 5.009 Å, c = 7.948 Å, β = 114.71 °
Bi ×4 at 0.0000 0.0000 0.0000; neighbours 6 F at 1.94–2.12 Å
F ×4 at 0.0000 0.8517 0.2500; neighbours 2 Bi at 2.12 Å
F ×8 at 0.8023 0.1539 0.3598; neighbours 1 Bi at 1.94 Å
F ×8 at 0.9067 0.3213 0.0404; neighbours 1 Bi at 1.94 Å
Volume 88.2 Å³ per formula unit, formation energy -1000 kJ/mol